Crystal structures (computed, machine-learned potential, ±0.05 eV/atom)

### NaN3
Space group P-1 (No. 2), 4 atoms in the conventional cell
Cell: a = 3.434 Å, b = 3.488 Å, c = 6.647 Å, α = 76.90 °, β = 89.68 °, γ = 89.98 °
Na ×1 at 0.0000 0.0000 0.0000
N ×1 at 0.5000 0.5000 0.0000
N ×2 at 0.0019 0.0315 0.5771
Volume 77.5 Å³ per formula unit, formation energy 0.743 eV/atom

### Na3N
Space group Pm-3m (No. 221), 4 atoms in the conventional cell
Cell: a = 4.717 Å
Na ×3 at 0.0000 0.5000 0.5000
N ×1 at 0.5000 0.5000 0.5000
Volume 105.0 Å³ per formula unit, formation energy 0.205 eV/atom
Same arrangement of atoms: TiF3, UO3, Cu3N, MoF3

### NaN3
Space group R-3m (No. 166), 12 atoms in the conventional cell
Cell: a = 3.598 Å, c = 15.213 Å
Na ×3 at 0.6667 0.3333 0.8333
N ×6 at 0.3333 0.6667 0.7441
N ×3 at 0.3333 0.6667 0.6667
Volume 56.9 Å³ per formula unit, formation energy 0.026 eV/atom

### NaN
Space group I4_1md (No. 109), 16 atoms in the conventional cell
Cell: a = 5.839 Å, c = 9.503 Å
Na ×4 at 0.0000 0.0000 0.2322
Na ×4 at 0.5000 0.5000 0.2666
N ×8 at 0.5000 0.6008 0.0001
Volume 40.5 Å³ per formula unit, formation energy 0.167 eV/atom

### Na3N
Space group Pnma (No. 62), 16 atoms in the conventional cell
Cell: a = 6.754 Å, b = 7.758 Å, c = 5.517 Å
Na ×4 at 0.0528 0.2500 0.1635
Na ×8 at 0.1484 0.0742 0.6695
N ×4 at 0.3607 0.2500 0.9669
Volume 72.3 Å³ per formula unit, formation energy 0.243 eV/atom

### Na3NbN2
Space group P2_1/c (No. 14), 24 atoms in the conventional cell
Cell: a = 6.183 Å, b = 10.229 Å, c = 6.853 Å, β = 104.19 °
Na ×4 at 0.7081 0.9865 0.3029
Na ×4 at 0.7893 0.5237 0.3240
Na ×4 at 0.0530 0.2463 0.3868
Nb ×4 at 0.5880 0.2407 0.0263
N ×4 at 0.5839 0.7491 0.2629
N ×4 at 0.1595 0.6370 0.4130
Volume 105.1 Å³ per formula unit, formation energy -0.331 eV/atom

### NaNbN2
Space group R-3m (No. 166), 12 atoms in the conventional cell
Cell: a = 3.111 Å, c = 16.870 Å
Na ×3 at 0.0000 0.0000 0.5000
Nb ×3 at 0.3333 0.6667 0.6667
N ×6 at 0.3333 0.6667 0.3981
Volume 47.1 Å³ per formula unit, formation energy -0.826 eV/atom
Same arrangement of atoms: TlYbS2, NaCrO2, PrYO2, KBiS2

### Na3Nd2N9O27
Space group P4_132 (No. 213), 164 atoms in the conventional cell
Cell: a = 12.989 Å
Na ×12 at 0.1666 0.5834 0.3750
Nd ×8 at 0.7124 0.2876 0.7876
N ×24 at 0.1135 0.3650 0.8991
N ×12 at 0.7459 0.3750 0.0041
O ×24 at 0.5240 0.1711 0.0898
O ×24 at 0.4430 0.3667 0.5506
O ×24 at 0.3192 0.8483 0.1787
O ×24 at 0.2652 0.0850 0.9119
O ×12 at 0.9348 0.8152 0.3750
Volume 547.8 Å³ per formula unit, formation energy -1.020 eV/atom